# Li2O with oxides of group 14 (calculated, ±2 kcal/mol)

| element | reaction | energy per formula unit of product (kcal/mol) | change in volume (%) |
| --- | --- | --- | --- |
| C | CO2 + Li2O → Li2CO3 | -48 | -12.6 |
| Si | SiO2 + Li2O → Li2SiO3 | -33 | -4.8 |
| Ge | GeO2 + Li2O → Li2GeO3 | -31 | 22.5 |
| Sn | SnO2 + Li2O → Li2SnO3 | -18 | -1.0 |
| Pb | PbO2 + Li2O → Li2PbO3 | -16 | -1.4 |

---

# Cr2O3 with oxides of group 13 (±0.08 eV)

element  reaction                  energy per formula unit of product (eV)
B        B2O3 + Cr2O3 = 2 CrBO3    -0.22
In       In2O3 + Cr2O3 = 2 CrInO3  0.12
Tl       Tl2O3 + Cr2O3 = 2 TlCrO3  -0.02

---

# Crystal structures (±0.03 eV per atom)

MnO3F
Space group Cc (No. 9), 20 atoms in the conventional cell
Cell: a = 9.017 Å, b = 4.262 Å, c = 8.293 Å, β = 116.58 °
Mn ×4 at 0.0027 0.2631 0.2486; neighbours 3 O at 1.58 Å, 1 F at 1.72 Å
O ×4 at 0.6164 0.5413 0.1988; neighbours 1 Mn at 1.58 Å
O ×4 at 0.8945 0.4804 0.0832; neighbours 1 Mn at 1.58 Å
O ×4 at 0.1131 0.4708 0.4179; neighbours 1 Mn at 1.58 Å
F ×4 at 0.8733 0.0337 0.3015; neighbours 1 Mn at 1.72 Å
Volume 71.3 Å³ per formula unit, formation energy -5.53 eV per formula unit

---

Na8Cu5O10
Space group Cm (No. 8), 46 atoms in the conventional cell
Cell: a = 8.136 Å, b = 13.890 Å, c = 5.676 Å, β = 111.42 °
Na ×4 at 0.5935 0.1343 0.6030; neighbours 5 O at 2.28–3.00 Å
Na ×4 at 0.1570 0.1119 0.6419; neighbours 5 O at 2.28–2.66 Å
Na ×2 at 0.4809 0.0000 0.9111; neighbours 4 O at 2.29–2.44 Å
Na ×4 at 0.9194 0.2187 0.8505; neighbours 5 O at 2.28–2.58 Å
Na ×2 at 0.4100 0.5000 0.8462; neighbours 5 O at 2.32–2.38 Å
Cu ×4 at 0.7811 0.1989 0.2487; neighbours 4 O at 1.82–1.85 Å
Cu ×4 at 0.2729 0.0989 0.2204; neighbours 4 O at 1.92–1.95 Å
Cu ×2 at 0.3049 0.5000 0.2772; neighbours 4 O at 1.93 Å
O ×4 at 0.3191 0.2016 0.4696; neighbours 2 Cu at 1.82–1.95 Å, 3 Na at 2.28–2.30 Å
O ×2 at 0.8577 0.5000 0.4781; neighbours 2 Cu at 1.94 Å, 5 Na at 2.29–2.66 Å
O ×4 at 0.7456 0.0998 0.0218; neighbours 2 Cu at 1.83–1.93 Å, 4 Na at 2.29–2.58 Å
O ×4 at 0.2193 0.2104 0.9966; neighbours 2 Cu at 1.83–1.95 Å, 4 Na at 2.28–3.00 Å
O ×2 at 0.2146 0.0000 0.9660; neighbours 2 Cu at 1.92 Å, 4 Na at 2.30–2.32 Å
O ×4 at 0.8458 0.1079 0.5057; neighbours 2 Cu at 1.85–1.93 Å, 4 Na at 2.34–2.39 Å
Volume 298.6 Å³ per formula unit, formation energy -28.94 eV per formula unit